Crystal structures (computed, ±0.03 eV per atom)

### Na10In4Ta4Si9S3O48
Space group P1 (No. 1), 234 atoms in the conventional cell
Cell: a = 8.900 Å, b = 15.464 Å, c = 22.285 Å, α = 88.87 °, β = 89.68 °, γ = 89.89 °
Na: neighbours 4 to 8 O at 2.17–3.04 Å
Ta: neighbours 6 O at 1.85–2.29 Å
In: neighbours 6 O at 2.00–2.49 Å
Si: neighbours 4 O at 1.56–1.70 Å
S: neighbours 4 O at 1.44–1.50 Å
O: neighbours 0 to 1 S at 1.44–1.50 Å, 0 to 1 In at 2.00–2.49 Å, 0 to 1 Si at 1.56–1.70 Å, 0 to 3 Na at 2.17–3.04 Å, 0 to 1 Ta at 1.85–2.29 Å
Volume 1022.1 Å³ per formula unit, formation energy -198.49 eV per formula unit

### Na6In4Ta4Si7S5O48
Space group P1 (No. 1), 222 atoms in the conventional cell
Cell: a = 8.808 Å, b = 15.389 Å, c = 22.327 Å, α = 90.15 °, β = 90.15 °, γ = 90.01 °
Na: neighbours 4 to 8 O at 2.20–3.04 Å
Ta: neighbours 6 O at 1.82–2.22 Å
In: neighbours 6 O at 1.94–2.52 Å
Si: neighbours 4 O at 1.56–1.69 Å
S: neighbours 4 O at 1.44–1.51 Å
O: neighbours 0 to 1 S at 1.44–1.51 Å, 0 to 1 Ta at 1.82–2.22 Å, 0 to 2 Na at 2.20–3.04 Å, 0 to 1 Si at 1.56–1.69 Å, 0 to 1 In at 1.94–2.52 Å
Volume 1008.7 Å³ per formula unit, formation energy -179.51 eV per formula unit

### Na4In2Ti2Si3S3O24
Space group P1 (No. 1), 114 atoms in the conventional cell
Cell: a = 8.756 Å, b = 8.758 Å, c = 22.280 Å, α = 89.70 °, β = 89.06 °, γ = 60.09 °
Na: neighbours 5 to 8 O at 2.21–3.01 Å
Ti: neighbours 6 O at 1.75–2.71 Å
In: neighbours 6 O at 1.98–2.45 Å
Si: neighbours 4 O at 1.57–1.72 Å
S: neighbours 4 O at 1.44–1.49 Å
O: neighbours 0 to 1 Si at 1.57–1.72 Å, 0 to 1 In at 1.98–2.45 Å, 0 to 3 Na at 2.21–3.01 Å, 0 to 1 S at 1.44–1.49 Å, 0 to 1 Ti at 1.75–2.71 Å
Volume 493.5 Å³ per formula unit, formation energy -89.58 eV per formula unit

### Na6Y2In2Si3S3O24
Space group P1 (No. 1), 120 atoms in the conventional cell
Cell: a = 8.985 Å, b = 8.992 Å, c = 22.502 Å, α = 88.91 °, β = 88.82 °, γ = 61.13 °
Na: neighbours 5 to 9 O at 2.21–3.04 Å
Y: neighbours 6 to 7 O at 2.10–2.52 Å
In: neighbours 6 to 7 O at 1.99–2.87 Å
Si: neighbours 4 O at 1.59–1.66 Å
S: neighbours 4 O at 1.44–1.51 Å
O: neighbours 0 to 1 Si at 1.59–1.66 Å, 0 to 2 Y at 2.10–2.52 Å, 0 to 4 Na at 2.21–3.04 Å, 0 to 1 S at 1.44–1.51 Å, 0 to 1 In at 1.99–2.87 Å
Volume 530.6 Å³ per formula unit, formation energy -98.56 eV per formula unit

### Na4YInSi2SO12
Space group P1 (No. 1), 126 atoms in the conventional cell
Cell: a = 9.176 Å, b = 9.186 Å, c = 22.060 Å, α = 88.67 °, β = 88.79 °, γ = 60.66 °
Na: neighbours 6 to 8 O at 2.28–3.05 Å
Y: neighbours 6 O at 2.12–2.44 Å
In: neighbours 6 O at 2.02–2.44 Å
Si: neighbours 4 O at 1.61–1.65 Å
S: neighbours 4 O at 1.46–1.48 Å
O: neighbours 0 to 1 S at 1.46–1.48 Å, 0 to 1 Y at 2.12–2.44 Å, 1 to 4 Na at 2.28–3.05 Å, 0 to 1 Si at 1.61–1.65 Å, 0 to 1 In at 2.02–2.44 Å
Volume 270.0 Å³ per formula unit, formation energy -54.02 eV per formula unit

### Na6Zn4In4SiS11O48
Space group P1 (No. 1), 222 atoms in the conventional cell
Cell: a = 8.667 Å, b = 15.032 Å, c = 22.119 Å, α = 90.01 °, β = 90.33 °, γ = 90.02 °
Na: neighbours 6 to 8 O at 2.25–3.02 Å
Zn: neighbours 4 to 6 O at 1.89–2.35 Å
In: neighbours 6 O at 1.97–2.24 Å
Si: neighbours 4 O at 1.60–1.63 Å
S: neighbours 4 O at 1.44–1.50 Å
O: neighbours 0 to 1 S at 1.44–1.50 Å, 0 to 1 In at 1.97–2.24 Å, 0 to 1 Zn at 1.89–2.35 Å, 0 to 1 Si at 1.60–1.63 Å, 0 to 3 Na at 2.25–3.02 Å
Volume 960.6 Å³ per formula unit, formation energy -137.68 eV per formula unit

---

Crystal structures (±0.03 eV/atom)

In2Si2O7
Space group C2/m (No. 12), 22 atoms in the conventional cell
Cell: a = 6.604 Å, b = 8.580 Å, c = 4.688 Å, β = 102.86 °
In ×4 at 0.0000 0.6923 0.5000; neighbours 6 O at 2.11–2.23 Å
Si ×4 at 0.7208 0.5000 0.9101; neighbours 4 O at 1.61–1.63 Å
O ×8 at 0.2648 0.3436 0.2819; neighbours 1 Si at 1.63 Å, 2 In at 2.11–2.23 Å
O ×2 at 0.5000 0.5000 0.0000; neighbours 2 Si at 1.61 Å
O ×4 at 0.1091 0.5000 0.7821; neighbours 1 Si at 1.62 Å, 2 In at 2.14 Å
Volume 129.5 Å³ per formula unit, formation energy -2.633 eV/atom

---

Co3CuSn2S8
Space group Imm2 (No. 44), 28 atoms in the conventional cell
Cell: a = 6.965 Å, b = 7.176 Å, c = 9.871 Å
Co ×2 at 0.5000 0.5000 0.6387; neighbours 4 S at 2.30 Å
Co ×4 at 0.7519 0.0000 0.7498; neighbours 6 S at 2.30–2.34 Å
Cu ×2 at 0.5000 0.0000 0.3622; neighbours 4 S at 2.30 Å
Sn ×4 at 0.0000 0.2484 0.5010; neighbours 6 S at 2.49–2.53 Å
S ×4 at 0.2530 0.0000 0.5167; neighbours 1 Cu at 2.30 Å, 1 Co at 2.30 Å, 2 Sn at 2.51 Å
S ×4 at 0.0000 0.7835 0.7520; neighbours 1 Cu at 2.31 Å, 2 Co at 2.32 Å, 1 Sn at 2.49 Å
S ×4 at 0.7457 0.5000 0.4837; neighbours 2 Co at 2.30 Å, 2 Sn at 2.53 Å
S ×4 at 0.0000 0.7153 0.2463; neighbours 3 Co at 2.30–2.34 Å, 1 Sn at 2.53 Å
Volume 246.7 Å³ per formula unit, formation energy -0.499 eV/atom

---

Crystal structure (±0.03 eV per atom)

### In14Sn5S26
Space group Cm (No. 8), 90 atoms in the conventional cell
Cell: a = 37.753 Å, b = 3.824 Å, c = 13.713 Å, β = 91.21 °
In ×2 at 0.1049 0.0000 0.9596
In ×2 at 0.3945 0.5000 0.0356
In ×2 at 0.2423 0.0000 0.6397
In ×2 at 0.2517 0.5000 0.3727
In ×2 at 0.0424 0.5000 0.7919
In ×2 at 0.4583 0.0000 0.2128
In ×2 at 0.0008 0.0000 0.9998
In ×2 at 0.1650 0.0000 0.4276
In ×2 at 0.3334 0.5000 0.5655
In ×2 at 0.2171 0.5000 0.9006
In ×2 at 0.2798 0.0000 0.0865
In ×2 at 0.0022 0.0000 0.4982
In ×2 at 0.0917 0.5000 0.5083
In ×2 at 0.4169 0.0000 0.5189
Sn ×2 at 0.0691 0.5000 0.2392
Sn ×2 at 0.4350 0.0000 0.7977
Sn ×2 at 0.1674 0.5000 0.1397
Sn ×2 at 0.3302 0.0000 0.8567
Sn ×2 at 0.3453 0.0000 0.2999
S ×2 at 0.2149 0.0000 0.0448
S ×2 at 0.2831 0.5000 0.9477
S ×2 at 0.2967 0.0000 0.4403
S ×2 at 0.2145 0.5000 0.5298
S ×2 at 0.0336 0.5000 0.6015
S ×2 at 0.4679 0.0000 0.3987
S ×2 at 0.1483 0.5000 0.9519
S ×2 at 0.3497 0.0000 0.0474
S ×2 at 0.0863 0.0000 0.7860
S ×2 at 0.4121 0.5000 0.2104
S ×2 at 0.1299 0.0000 0.5782
S ×2 at 0.3751 0.5000 0.4232
S ×2 at 0.2041 0.0000 0.7841
S ×2 at 0.2903 0.5000 0.2138
S ×2 at 0.0479 0.5000 0.9870
S ×2 at 0.4479 0.0000 0.0009
S ×2 at 0.0569 0.0000 0.3958
S ×2 at 0.4481 0.5000 0.6080
S ×2 at 0.2133 0.0000 0.3073
S ×2 at 0.2853 0.5000 0.6858
S ×2 at 0.1116 0.0000 0.1430
S ×2 at 0.3856 0.5000 0.8536
S ×2 at 0.0034 0.0000 0.1816
S ×2 at 0.4931 0.5000 0.8179
S ×2 at 0.1311 0.5000 0.3491
S ×2 at 0.3673 0.0000 0.6430
Volume 989.8 Å³ per formula unit, formation energy -30.50 eV per formula unit

---

Polymorphs of LiInSn (±7 meV/atom)

a) F-43m, 72.8 Å³ per formula unit, energy above the lowest 36 meV/atom
   Li: 4 In at 2.87 Å, 6 Sn at 3.31 Å
   In: 4 Li at 2.87 Å, 4 Sn at 2.87 Å
   Sn: 4 In at 2.87 Å, 6 Li at 3.31 Å
b) F-43m, 73.1 Å³ per formula unit, energy above the lowest 0 meV/atom
   Li: 4 Sn at 2.87 Å, 6 In at 3.32 Å
   In: 4 Sn at 2.87 Å, 6 Li at 3.32 Å
   Sn: 4 Li at 2.87 Å, 4 In at 2.87 Å

---

Polymorphs of Na3InSnSiP2O12 (±13 kJ/mol)

A) Cc, 259.4 Å³ per formula unit, energy above the lowest 0.0 kJ/mol
   Na: 5 to 8 O at 2.26–2.87 Å
   In: 6 O at 2.00–2.19 Å
   Si: 4 O at 1.59–1.66 Å
   Sn: 6 O at 1.97–2.11 Å
   P: 4 O at 1.51–1.55 Å
   O: 0 to 1 Si at 1.59–1.66 Å, 0 to 1 In at 2.00–2.19 Å, 1 to 2 Na at 2.26–2.87 Å, 0 to 1 P at 1.51–1.55 Å, 0 to 1 Sn at 1.97–2.11 Å

B) Cc, 251.5 Å³ per formula unit, energy above the lowest 2.6 kJ/mol
   Na: 6 to 8 O at 2.30–2.97 Å
   In: 6 O at 2.04–2.27 Å
   Si: 4 O at 1.59–1.66 Å
   Sn: 6 O at 1.97–2.13 Å
   P: 4 O at 1.49–1.56 Å
   O: 0 to 1 P at 1.49–1.56 Å, 0 to 1 In at 2.04–2.27 Å, 0 to 3 Na at 2.30–2.97 Å, 0 to 1 Si at 1.59–1.66 Å, 0 to 1 Sn at 1.97–2.13 Å

---

Crystal structure (±0.03 eV/atom)

InSn3Se4
Space group Pm (No. 6), 8 atoms in the conventional cell
Cell: a = 4.289 Å, b = 4.111 Å, c = 11.570 Å, β = 90.81 °
In ×1; neighbours 5 Se at 2.71–3.08 Å
Sn ×1; neighbours 6 Se at 2.73–3.40 Å
Sn ×1; neighbours 6 Se at 2.74–3.43 Å
Sn ×1; neighbours 6 Se at 2.78–3.53 Å
Se ×1; neighbours 1 In at 2.71 Å, 5 Sn at 2.78–3.40 Å
Se ×1; neighbours 5 Sn at 2.73–3.18 Å
Se ×1; neighbours 6 Sn at 2.74–3.53 Å
Se ×1; neighbours 2 Sn at 2.81–3.43 Å, 4 In at 2.87–3.08 Å
Volume 203.9 Å³ per formula unit, formation energy -0.456 eV/atom